X2AgZn in Fm-3m (No. 225): X = Nd, Gd, Dy, Ho, Er and Lu (calculated, machine-learned potential, ±0.05 eV/atom)

compound	a (Å)	volume per formula unit (Å³)	energy of formation (eV/atom)
Nd2AgZn	7.346	99.1	-0.271
Gd2AgZn	7.224	94.2	-0.290
Dy2AgZn	7.143	91.1	-0.313
Ho2AgZn	7.109	89.8	-0.324
Er2AgZn	7.085	88.9	-0.323
Lu2AgZn	7.012	86.2	-0.313